# Crystal structure (calculated, ±0.03 eV per atom)

### Bi6P2O15
Space group P2 (No. 3), 46 atoms in the conventional cell
Cell: a = 11.086 Å, b = 5.732 Å, c = 11.668 Å, β = 117.01 °
Bi ×2; neighbours 5 O at 2.16–2.64 Å
Bi ×2; neighbours 5 O at 2.10–2.59 Å
Bi ×2; neighbours 6 O at 2.13–2.57 Å
Bi ×2; neighbours 6 O at 2.02–2.21 Å
Bi ×2; neighbours 5 O at 2.08–2.78 Å
Bi ×2; neighbours 5 O at 2.07–2.74 Å
P ×2; neighbours 4 O at 1.52–1.59 Å
P ×2; neighbours 4 O at 1.49–1.60 Å
O ×2; neighbours 3 Bi at 2.13–2.24 Å
O ×2; neighbours 3 Bi at 2.06–2.30 Å
O ×2; neighbours 3 Bi at 2.06–2.36 Å
O ×2; neighbours 3 Bi at 2.02–2.33 Å
O ×2; neighbours 1 P at 1.54 Å, 2 Bi at 2.32–2.78 Å
O ×2; neighbours 1 P at 1.60 Å, 1 Bi at 2.15 Å
O ×2; neighbours 1 P at 1.52 Å, 1 Bi at 2.49 Å
O ×2; neighbours 1 P at 1.58 Å, 1 Bi at 2.21 Å
O ×2; neighbours 1 P at 1.49 Å, 1 Bi at 2.57 Å
O ×2; neighbours 1 P at 1.59 Å, 1 Bi at 2.10 Å
O ×2; neighbours 1 P at 1.53 Å, 1 Bi at 2.29 Å
O ×2; neighbours 1 P at 1.52 Å, 2 Bi at 2.40–2.74 Å
O ×2; neighbours 3 Bi at 2.07–2.28 Å
O ×2; neighbours 3 Bi at 2.08–2.36 Å
O ×1; neighbours 4 Bi at 2.10–2.64 Å
O ×1; neighbours 4 Bi at 2.16–2.59 Å
Volume 330.3 Å³ per formula unit, formation energy -36.36 eV per formula unit


# Crystal structures

Bi15PO25
Space group R3 (No. 146), 492 atoms in the conventional cell
Cell: a = 14.298 Å, c = 43.753 Å
Volume 645.5 Å³ per formula unit, formation energy -55.15 eV per formula unit

Bi11PO20
Space group P1 (No. 1), 32 atoms in the conventional cell
Cell: a = 8.680 Å, b = 8.701 Å, c = 8.771 Å, α = 108.31 °, β = 109.00 °, γ = 110.52 °
Bi ×1 at 0.1493 0.3471 0.8504
Bi ×1 at 0.5021 0.6512 0.7834
Bi ×1 at 0.6601 0.7855 0.5020
Bi ×1 at 0.3582 0.8529 0.1402
Bi ×1 at 0.8473 0.1649 0.3717
Bi ×1 at 0.1885 0.8518 0.6955
Bi ×1 at 0.3050 0.1684 0.4953
Bi ×1 at 0.7057 0.1919 0.8631
Bi ×1 at 0.8630 0.7204 0.1935
Bi ×1 at 0.5128 0.3027 0.1719
Bi ×1 at 0.1532 0.5070 0.3010
P ×1 at 0.0184 0.0161 0.0137
O ×1 at 0.0462 0.8621 0.0510
O ×1 at 0.9990 0.4024 0.0019
O ×1 at 0.2355 0.6262 0.8790
O ×1 at 0.5751 0.1854 0.3429
O ×1 at 0.8790 0.2081 0.6323
O ×1 at 0.0198 0.0017 0.8344
O ×1 at 0.2479 0.3767 0.6164
O ×1 at 0.3922 0.9954 0.9805
O ×1 at 0.5537 0.5667 0.5604
O ×1 at 0.6309 0.8831 0.2268
O ×1 at 0.3773 0.6361 0.2591
O ×1 at 0.6034 0.3720 0.7853
O ×1 at 0.3479 0.1206 0.7302
O ×1 at 0.0011 0.0037 0.3992
O ×1 at 0.7592 0.6349 0.3694
O ×1 at 0.8293 0.9956 0.9974
O ×1 at 0.1837 0.2082 0.1787
O ×1 at 0.3809 0.7689 0.6421
O ×1 at 0.1225 0.7504 0.3460
O ×1 at 0.7486 0.3389 0.1259
Volume 513.4 Å³ per formula unit, formation energy -40.00 eV per formula unit

BiP4O12
Space group P-1 (No. 2), 34 atoms in the conventional cell
Cell: a = 5.028 Å, b = 9.548 Å, c = 11.187 Å, α = 113.71 °, β = 102.77 °, γ = 91.56 °
Bi ×2 at 0.8879 0.6883 0.3592
P ×2 at 0.6030 0.0789 0.7022
P ×2 at 0.7194 0.5897 0.7773
P ×2 at 0.5038 0.7372 0.5962
P ×2 at 0.9364 0.3082 0.9491
O ×2 at 0.9406 0.5332 0.7060
O ×2 at 0.3191 0.1004 0.7139
O ×2 at 0.3291 0.6303 0.0072
O ×2 at 0.5777 0.7104 0.7308
O ×2 at 0.5175 0.4770 0.7803
O ×2 at 0.3603 0.3653 0.5055
O ×2 at 0.6619 0.9059 0.6498
O ×2 at 0.1368 0.2908 0.0690
O ×2 at 0.1882 0.8624 0.1463
O ×2 at 0.2012 0.7359 0.5604
O ×2 at 0.2835 0.8469 0.3732
O ×2 at 0.9310 0.6108 0.1151
Volume 237.8 Å³ per formula unit, formation energy -35.02 eV per formula unit

BiP4O12
Space group P1 (No. 1), 68 atoms in the conventional cell
Cell: a = 7.250 Å, b = 9.541 Å, c = 13.114 Å, α = 89.92 °, β = 89.58 °, γ = 90.00 °
Bi: neighbours 7 O at 2.06–2.60 Å
P: neighbours 4 O at 1.45–1.62 Å
O: neighbours 1 to 2 P at 1.45–1.62 Å, 0 to 1 Bi at 2.06–2.60 Å
Volume 226.8 Å³ per formula unit, formation energy -35.40 eV per formula unit

BiPO4
Space group C2 (No. 5), 96 atoms in the conventional cell
Cell: a = 18.520 Å, b = 5.484 Å, c = 18.824 Å, β = 117.42 °
Bi ×4 at 0.8355 0.5163 0.7532
Bi ×4 at 0.6498 0.9472 0.7504
Bi ×4 at 0.4899 0.4660 0.7419
Bi ×2 at 0.0000 0.6540 0.5000
Bi ×2 at 0.0000 0.3563 0.0000
P ×4 at 0.0511 0.4969 0.8635
P ×4 at 0.1348 0.0631 0.1562
P ×4 at 0.9383 0.4561 0.6214
P ×4 at 0.1305 0.9796 0.6592
O ×4 at 0.4058 0.0954 0.6712
O ×4 at 0.8180 0.2934 0.8429
O ×4 at 0.9505 0.2985 0.1961
O ×4 at 0.1152 0.1084 0.2278
O ×4 at 0.4320 0.6823 0.6312
O ×4 at 0.0570 0.0487 0.0763
O ×4 at 0.1829 0.2108 0.6705
O ×4 at 0.9013 0.0313 0.2785
O ×4 at 0.0323 0.5320 0.6539
O ×4 at 0.1003 0.5388 0.4649
O ×4 at 0.1830 0.7489 0.6843
O ×4 at 0.1850 0.8297 0.1735
O ×4 at 0.9613 0.5701 0.8438
O ×4 at 0.0906 0.3998 0.9480
O ×4 at 0.9076 0.7108 0.1537
O ×4 at 0.0623 0.9642 0.5739
Volume 106.1 Å³ per formula unit, formation energy -11.80 eV per formula unit

Bi3PO7
Space group P-1 (No. 2), 66 atoms in the conventional cell
Cell: a = 9.236 Å, b = 9.355 Å, c = 11.672 Å, α = 103.07 °, β = 102.83 °, γ = 93.93 °
Bi ×2 at 0.4941 0.1801 0.9342
Bi ×2 at 0.1856 0.5120 0.9467
Bi ×2 at 0.4994 0.1683 0.2677
Bi ×2 at 0.1786 0.4828 0.2731
Bi ×2 at 0.1556 0.4793 0.6145
Bi ×2 at 0.4863 0.1930 0.5949
Bi ×2 at 0.8511 0.1590 0.1816
Bi ×2 at 0.1655 0.8274 0.1792
Bi ×2 at 0.1567 0.8295 0.5028
P ×2 at 0.4795 0.4879 0.1767
P ×2 at 0.1976 0.1815 0.3844
P ×2 at 0.1650 0.1624 0.7574
O ×2 at 0.4988 0.5554 0.3139
O ×2 at 0.4214 0.6009 0.1041
O ×2 at 0.6283 0.4370 0.1577
O ×2 at 0.6438 0.6437 0.8684
O ×2 at 0.0949 0.5774 0.1154
O ×2 at 0.6095 0.0668 0.1249
O ×2 at 0.5881 0.1113 0.4374
O ×2 at 0.0931 0.5655 0.4435
O ×2 at 0.3436 0.2925 0.4482
O ×2 at 0.1657 0.1611 0.2471
O ×2 at 0.0673 0.5888 0.7775
O ×2 at 0.5954 0.0754 0.7923
O ×2 at 0.3308 0.2174 0.7693
O ×2 at 0.7779 0.2466 0.0026
O ×2 at 0.0709 0.2521 0.4332
O ×2 at 0.2292 0.0351 0.4172
O ×2 at 0.0656 0.2688 0.7051
O ×2 at 0.1260 0.0058 0.6724
O ×2 at 0.7554 0.2655 0.3319
O ×2 at 0.2675 0.7293 0.3312
O ×2 at 0.8565 0.8468 0.1184
Volume 158.4 Å³ per formula unit, formation energy -18.61 eV per formula unit

BiP4O12
Space group P2_1 (No. 4), 68 atoms in the conventional cell
Cell: a = 7.095 Å, b = 12.724 Å, c = 9.348 Å, β = 91.60 °
Bi ×2 at 0.7720 0.7848 0.7207
Bi ×2 at 0.2689 0.7170 0.2287
P ×2 at 0.0069 0.1051 0.5189
P ×2 at 0.1446 0.8848 0.5204
P ×2 at 0.4746 0.4141 0.5584
P ×2 at 0.0972 0.3723 0.9436
P ×2 at 0.0160 0.5940 0.9588
P ×2 at 0.3798 0.1081 0.9871
P ×2 at 0.5002 0.8873 0.0001
P ×2 at 0.3872 0.6355 0.5537
O ×2 at 0.5207 0.3417 0.6798
O ×2 at 0.9490 0.1089 0.6737
O ×2 at 0.0684 0.8473 0.6553
O ×2 at 0.4650 0.7280 0.6264
O ×2 at 0.9911 0.6717 0.8443
O ×2 at 0.5258 0.8898 0.8449
O ×2 at 0.4685 0.1346 0.8481
O ×2 at 0.0045 0.2866 0.8573
O ×2 at 0.0415 0.4840 0.8783
O ×2 at 0.6103 0.6864 0.8975
O ×2 at 0.9256 0.8800 0.9008
O ×2 at 0.3146 0.3612 0.9080
O ×2 at 0.6581 0.3157 0.9471
O ×2 at 0.1653 0.0778 0.9479
O ×2 at 0.5445 0.5016 0.9430
O ×2 at 0.8155 0.1061 0.9374
O ×2 at 0.8674 0.3069 0.6018
O ×2 at 0.5269 0.0317 0.3780
O ×2 at 0.4116 0.6283 0.3917
O ×2 at 0.8293 0.1275 0.4170
O ×2 at 0.6464 0.4233 0.4547
O ×2 at 0.2988 0.4001 0.4722
O ×2 at 0.1677 0.1698 0.4746
O ×2 at 0.0436 0.9882 0.4675
Volume 210.9 Å³ per formula unit, formation energy -35.49 eV per formula unit

Bi2P3O12
Space group R-3 (No. 148), 102 atoms in the conventional cell
Cell: a = 8.402 Å, c = 23.432 Å
Bi ×6 at 0.6667 0.3333 0.6779
Bi ×6 at 0.0000 0.0000 0.8574
P ×18 at 0.9955 0.6993 0.7485
O ×18 at 0.5361 0.1026 0.9389
O ×18 at 0.4950 0.8906 0.7499
O ×18 at 0.7693 0.9076 0.7056
O ×18 at 0.9798 0.7662 0.8070
Volume 238.7 Å³ per formula unit, formation energy -30.37 eV per formula unit